Crystal structure (computed, ±0.07 eV/atom)

### UPd2Ga
Space group Pnma (No. 62), 16 atoms in the conventional cell
Cell: a = 7.490 Å, b = 6.908 Å, c = 5.626 Å
U ×4 at 0.9588 0.7500 0.8463; neighbours 10 Pd at 2.96–3.63 Å, 5 Ga at 3.01–3.65 Å, 4 U at 3.90 Å
Ga ×4 at 0.6123 0.7500 0.1593; neighbours 6 Pd at 2.52–2.63 Å, 5 U at 3.01–3.65 Å
Pd ×8 at 0.8191 0.5490 0.4122; neighbours 3 Ga at 2.52–2.63 Å, 4 Pd at 2.78–3.07 Å, 5 U at 2.96–3.63 Å
Volume 72.8 Å³ per formula unit, formation energy −0.645 eV/atom

---

Crystal structure (±1.2 kcal/mol per atom)

KMg6Nb
Space group P-6m2 (No. 187), 8 atoms in the conventional cell
Cell: a = 6.498 Å, c = 5.098 Å
K ×1 at 0.0000 0.0000 0.0000
Mg ×3 at 0.5118 0.0236 0.0000
Mg ×3 at 0.1747 0.3494 0.5000
Nb ×1 at 0.6667 0.3333 0.5000
Volume 186.4 Å³ per formula unit, formation energy 56 kcal/mol